Relaxed crystal structures (computed, ±0.03 eV per atom)

### Co2La2Se2O3
Space group I4/mmm (No. 139), 18 atoms in the conventional cell
Cell: a = 4.048 Å, c = 18.367 Å
La ×4 at 0.5000 0.5000 0.8170; neighbours 5 O at 2.37–3.36 Å, 5 Se at 3.28–4.07 Å
Co ×4 at 0.5000 0.0000 0.5000; neighbours 2 O at 2.02 Å, 4 Se at 2.68 Å
Se ×4 at 0.0000 0.0000 0.9045; neighbours 4 Co at 2.68 Å, 5 La at 3.28–4.07 Å
O ×4 at 0.0000 0.5000 0.7500; neighbours 4 La at 2.37 Å
O ×2 at 0.5000 0.5000 0.0000; neighbours 4 Co at 2.02 Å, 2 La at 3.36 Å
Volume 150.5 Å³ per formula unit, formation energy -19.94 eV per formula unit

---

### Co2LaSmO6
Space group Pm (No. 6), 40 atoms in the conventional cell
Cell: a = 7.544 Å, b = 7.529 Å, c = 7.555 Å, β = 90.09 °
La ×1 at 0.4838 0.0000 0.0163; neighbours 12 O at 2.38–3.11 Å
La ×1 at 0.5184 0.5000 0.9841; neighbours 12 O at 2.34–3.20 Å
La ×1 at 0.0127 0.5000 0.9802; neighbours 12 O at 2.37–3.13 Å
La ×1 at 0.9776 0.0000 0.5122; neighbours 12 O at 2.36–3.22 Å
Sm ×1 at 0.9826 0.0000 0.0267; neighbours 12 O at 2.30–3.27 Å
Sm ×1 at 0.4812 0.0000 0.5274; neighbours 12 O at 2.29–3.19 Å
Sm ×1 at 0.5177 0.5000 0.4760; neighbours 12 O at 2.29–3.18 Å
Sm ×1 at 0.0309 0.5000 0.4815; neighbours 12 O at 2.32–3.29 Å
Co ×2 at 0.2483 0.7501 0.7480; neighbours 6 O at 1.92–1.95 Å
Co ×2 at 0.7494 0.7502 0.7470; neighbours 6 O at 1.92–1.95 Å
Co ×2 at 0.2521 0.7505 0.2514; neighbours 6 O at 1.92–1.95 Å
Co ×2 at 0.7499 0.7492 0.2535; neighbours 6 O at 1.92–1.94 Å
O ×2 at 0.2111 0.7922 0.9995; neighbours 2 Co at 1.95 Å, 1 Sm at 2.34 Å, 3 La at 2.59–3.20 Å
O ×2 at 0.7847 0.7186 0.0003; neighbours 2 Co at 1.94 Å, 3 La at 2.39–3.11 Å, 1 Sm at 2.60 Å
O ×2 at 0.2885 0.7068 0.4999; neighbours 2 Co at 1.92 Å, 3 Sm at 2.33–2.65 Å, 1 La at 3.22 Å
O ×2 at 0.7046 0.7894 0.5001; neighbours 2 Co at 1.92 Å, 3 Sm at 2.32–3.29 Å, 1 La at 2.60 Å
O ×2 at 0.4991 0.7909 0.7806; neighbours 2 Co at 1.93 Å, 2 La at 2.38–2.68 Å, 2 Sm at 2.48–3.18 Å
O ×2 at 0.9985 0.7084 0.7056; neighbours 2 Co at 1.93 Å, 2 Sm at 2.32–3.27 Å, 2 La at 2.60–2.64 Å
O ×2 at 0.5010 0.7110 0.2193; neighbours 2 Co at 1.92 Å, 2 La at 2.39–2.66 Å, 2 Sm at 2.51–3.19 Å
O ×2 at 0.0014 0.7814 0.2846; neighbours 2 Co at 1.92 Å, 2 La at 2.39–3.13 Å, 2 Sm at 2.55–2.60 Å
O ×1 at 0.2233 0.0000 0.7050; neighbours 2 Co at 1.92 Å, 2 La at 2.36–3.06 Å, 2 Sm at 2.36–3.04 Å
O ×1 at 0.2791 0.5000 0.7867; neighbours 2 Co at 1.92 Å, 2 La at 2.34–2.49 Å, 2 Sm at 2.96 Å
O ×1 at 0.7934 0.0000 0.7869; neighbours 2 Co at 1.93 Å, 2 Sm at 2.30–3.06 Å, 2 La at 2.50–2.91 Å
O ×1 at 0.7056 0.5000 0.7139; neighbours 2 Co at 1.93 Å, 2 Sm at 2.29–3.02 Å, 2 La at 2.48–3.07 Å
O ×1 at 0.2898 0.0000 0.2916; neighbours 2 Co at 1.92 Å, 2 Sm at 2.29–3.06 Å, 2 La at 2.54–2.89 Å
O ×1 at 0.2143 0.5000 0.2206; neighbours 2 Co at 1.92 Å, 2 La at 2.37–2.91 Å, 2 Sm at 2.41–2.99 Å
O ×1 at 0.7306 0.0000 0.2125; neighbours 2 Co at 1.92 Å, 2 Sm at 2.36–3.04 Å, 2 La at 2.38–2.93 Å
O ×1 at 0.7822 0.5000 0.2989; neighbours 2 Co at 1.92 Å, 2 Sm at 2.33–2.40 Å, 2 La at 2.97–3.10 Å
Volume 107.3 Å³ per formula unit, formation energy -25.56 eV per formula unit